# Relaxed crystal structures (calculated, ±0.05 eV/atom)

MnAl2H10P2O13F2
Space group P-1 (No. 2), 60 atoms in the conventional cell
Cell: a = 6.028 Å, b = 9.663 Å, c = 9.812 Å, α = 97.01 °, β = 99.45 °, γ = 93.15 °
Mn ×2 at 0.3499 0.4075 0.5890; neighbours 6 O at 2.14–2.26 Å
Al ×1 at 0.0000 0.5000 0.0000; neighbours 2 F at 1.81 Å, 4 O at 1.86–1.87 Å
Al ×1 at 0.5000 0.0000 0.0000; neighbours 2 F at 1.81 Å, 4 O at 1.81–1.95 Å
Al ×2 at 0.1850 0.7179 0.7947; neighbours 2 F at 1.81 Å, 4 O at 1.83–1.93 Å
P ×2 at 0.7077 0.7300 0.8922; neighbours 4 O at 1.52 Å
P ×2 at 0.9181 0.4362 0.6682; neighbours 4 O at 1.52–1.55 Å
H ×2 at 0.5103 0.1511 0.8077; neighbours 1 O at 0.98 Å
H ×2 at 0.7112 0.0550 0.8018; neighbours 1 O at 0.98 Å
H ×2 at 0.1116 0.9160 0.6628; neighbours 1 O at 0.98 Å
H ×2 at 0.0949 0.7788 0.5481; neighbours 1 O at 1.00 Å
H ×2 at 0.5162 0.1940 0.4283; neighbours 1 O at 0.97 Å
H ×2 at 0.2764 0.2195 0.3641; neighbours 1 O at 0.98 Å
H ×2 at 0.3698 0.3580 0.8680; neighbours 1 O at 0.99 Å
H ×2 at 0.6093 0.3713 0.8240; neighbours 1 O at 0.98 Å
H ×2 at 0.0847 0.0918 0.8405; neighbours 1 O at 0.97 Å
H ×2 at 0.0019 0.1548 0.7046; neighbours 1 O at 0.98 Å
O ×2 at 0.4828 0.6897 0.7961; neighbours 1 P at 1.52 Å, 1 Al at 1.83 Å
O ×2 at 0.8834 0.7470 0.7979; neighbours 1 P at 1.53 Å, 1 Al at 1.86 Å
O ×2 at 0.6987 0.8671 0.9875; neighbours 1 P at 1.53 Å, 1 Al at 1.81 Å
O ×2 at 0.7699 0.6206 0.9894; neighbours 1 P at 1.53 Å, 1 Al at 1.86 Å
O ×2 at 0.8859 0.4199 0.8164; neighbours 1 P at 1.52 Å, 1 Al at 1.87 Å
O ×2 at 0.0104 0.3048 0.6012; neighbours 1 P at 1.53 Å, 1 Mn at 2.25 Å
O ×2 at 0.6951 0.4696 0.5839; neighbours 1 P at 1.53 Å, 2 Mn at 2.14–2.18 Å
O ×2 at 0.1069 0.5530 0.6716; neighbours 1 P at 1.55 Å, 1 Al at 1.87 Å, 1 Mn at 2.26 Å
O ×2 at 0.5598 0.0594 0.8261; neighbours 2 H at 0.98 Å, 1 Al at 1.95 Å
O ×2 at 0.1742 0.8261 0.6408; neighbours 2 H at 0.98–1.00 Å, 1 Al at 1.93 Å
O ×2 at 0.3713 0.2129 0.4538; neighbours 2 H at 0.97 Å, 1 Mn at 2.19 Å
O ×2 at 0.4530 0.3325 0.7913; neighbours 2 H at 0.98 Å, 1 Mn at 2.20 Å
O ×2 at 0.9877 0.0708 0.7497; neighbours 2 H at 0.97 Å
F ×2 at 0.2649 0.8830 0.9062; neighbours 2 Al at 1.81 Å
F ×2 at 0.1898 0.6263 0.9459; neighbours 2 Al at 1.81 Å
Volume 278.9 Å³ per formula unit, formation energy -2.095 eV/atom

CePO4
Space group P6_422 (No. 181), 18 atoms in the conventional cell
Cell: a = 7.137 Å, c = 6.396 Å
Ce ×3 at 0.0000 0.5000 0.8333; neighbours 8 O at 2.43–2.56 Å
P ×3 at 0.5000 0.5000 0.6667; neighbours 4 O at 1.53 Å
O ×12 at 0.6899 0.5528 0.8138; neighbours 1 P at 1.53 Å, 2 Ce at 2.43–2.56 Å
Volume 94.0 Å³ per formula unit, formation energy -3.351 eV/atom
Same arrangement of atoms: CaSO4

ZnZrN2
Space group P3m1 (No. 156), 4 atoms in the conventional cell
Cell: a = 3.269 Å, c = 5.290 Å
Zr ×1 at 0.0000 0.0000 0.0030; neighbours 6 N at 2.12–2.32 Å
Zn ×1 at 0.6667 0.3333 0.4509; neighbours 4 N at 1.94–2.15 Å
N ×1 at 0.3333 0.6667 0.2576; neighbours 3 Zn at 2.15 Å, 3 Zr at 2.32 Å
N ×1 at 0.6667 0.3333 0.8185; neighbours 1 Zn at 1.94 Å, 3 Zr at 2.12 Å
Volume 49.0 Å³ per formula unit, formation energy -1.062 eV/atom
Same arrangement of atoms: CuYSe2, CuDySe2, CuTbSe2, LiCuO2

NaZrTaSiP2O12
Space group Cc (No. 9), 216 atoms in the conventional cell
Cell: a = 15.214 Å, b = 8.793 Å, c = 22.310 Å, β = 90.03 °
Na ×4 at 0.0059 0.0026 0.5009; neighbours 6 O at 2.39–2.60 Å
Na ×4 at 0.6711 0.0034 0.1672; neighbours 6 O at 2.40–2.63 Å
Na ×4 at 0.3328 0.9991 0.8343; neighbours 6 O at 2.42–2.56 Å
Zr ×4 at 0.9986 0.9998 0.6432; neighbours 6 O at 1.96–2.11 Å
Zr ×4 at 0.6677 0.0064 0.3097; neighbours 6 O at 1.93–2.14 Å
Zr ×4 at 0.3302 0.9992 0.9764; neighbours 6 O at 1.94–2.14 Å
Ta ×4 at 0.5000 0.5034 0.3556; neighbours 6 O at 1.90–2.03 Å
Ta ×4 at 0.6665 0.9983 0.0221; neighbours 6 O at 1.90–2.02 Å
Ta ×4 at 0.3312 0.0043 0.6889; neighbours 6 O at 1.86–2.07 Å
Si ×4 at 0.3557 0.3491 0.7494; neighbours 4 O at 1.58–1.64 Å
Si ×4 at 0.6637 0.2933 0.4167; neighbours 4 O at 1.59–1.65 Å
Si ×4 at 0.1877 0.8490 0.0823; neighbours 4 O at 1.59–1.66 Å
P ×4 at 0.4940 0.7877 0.7504; neighbours 4 O at 1.51–1.56 Å
P ×4 at 0.1458 0.8589 0.7499; neighbours 4 O at 1.50–1.56 Å
P ×4 at 0.5247 0.8513 0.4166; neighbours 4 O at 1.50–1.56 Å
P ×4 at 0.8138 0.8633 0.4161; neighbours 4 O at 1.51–1.55 Å
P ×4 at 0.3297 0.2885 0.0832; neighbours 4 O at 1.51–1.54 Å
P ×4 at 0.4800 0.8640 0.0839; neighbours 4 O at 1.50–1.56 Å
O ×4 at 0.5048 0.6923 0.6947; neighbours 1 P at 1.51 Å, 1 Zr at 2.05 Å
O ×4 at 0.9039 0.9093 0.6911; neighbours 1 Si at 1.58 Å, 1 Zr at 1.96 Å
O ×4 at 0.5951 0.4035 0.6948; neighbours 1 P at 1.50 Å, 1 Zr at 2.05 Å
O ×4 at 0.4891 0.3172 0.3065; neighbours 1 P at 1.56 Å, 1 Ta at 1.98 Å
O ×4 at 0.0998 0.0773 0.3069; neighbours 1 P at 1.56 Å, 1 Ta at 1.98 Å
O ×4 at 0.4154 0.6090 0.3086; neighbours 1 Si at 1.64 Å, 1 Ta at 1.90 Å
O ×4 at 0.6690 0.1871 0.3591; neighbours 1 Si at 1.59 Å, 1 Zr at 1.93 Å
O ×4 at 0.5713 0.9040 0.3612; neighbours 1 P at 1.50 Å, 1 Zr at 2.07 Å
O ×4 at 0.7618 0.8956 0.3601; neighbours 1 P at 1.51 Å, 1 Zr at 2.06 Å
O ×4 at 0.6556 0.8173 0.9761; neighbours 1 Si at 1.65 Å, 1 Ta at 1.90 Å
O ×4 at 0.7648 0.0748 0.9720; neighbours 1 P at 1.55 Å, 1 Ta at 1.98 Å
O ×4 at 0.5801 0.1109 0.9734; neighbours 1 P at 1.56 Å, 1 Ta at 1.97 Å
O ×4 at 0.3375 0.1928 0.0274; neighbours 1 P at 1.51 Å, 1 Zr at 2.05 Å
O ×4 at 0.2369 0.9116 0.0246; neighbours 1 Si at 1.59 Å, 1 Zr at 1.94 Å
O ×4 at 0.4288 0.9030 0.0285; neighbours 1 P at 1.50 Å, 1 Zr at 2.08 Å
O ×4 at 0.3229 0.8119 0.6396; neighbours 1 P at 1.54 Å, 1 Ta at 2.02 Å
O ×4 at 0.4334 0.0715 0.6404; neighbours 1 P at 1.56 Å, 1 Ta at 1.99 Å
O ×4 at 0.2484 0.1045 0.6416; neighbours 1 Si at 1.66 Å, 1 Ta at 1.86 Å
O ×4 at 0.4084 0.6059 0.5859; neighbours 1 P at 1.52 Å, 1 Zr at 2.09 Å, 1 Na at 2.57 Å
O ×4 at 0.4924 0.3067 0.5875; neighbours 1 P at 1.51 Å, 1 Zr at 2.11 Å, 1 Na at 2.60 Å
O ×4 at 0.0917 0.0800 0.5854; neighbours 1 Si at 1.59 Å, 1 Zr at 2.04 Å, 1 Na at 2.39 Å
O ×4 at 0.5751 0.3965 0.4125; neighbours 1 Si at 1.63 Å, 1 Ta at 1.95 Å, 1 Na at 2.42 Å
O ×4 at 0.5163 0.6763 0.4144; neighbours 1 P at 1.54 Å, 1 Ta at 2.02 Å, 1 Na at 2.47 Å
O ×4 at 0.9035 0.9447 0.4137; neighbours 1 P at 1.54 Å, 1 Ta at 2.03 Å, 1 Na at 2.54 Å
O ×4 at 0.5708 0.1029 0.2545; neighbours 1 P at 1.52 Å, 1 Zr at 2.10 Å, 1 Na at 2.63 Å
O ×4 at 0.6547 0.8119 0.2526; neighbours 1 P at 1.51 Å, 1 Zr at 2.14 Å, 1 Na at 2.55 Å
O ×4 at 0.7588 0.0809 0.2514; neighbours 1 Si at 1.60 Å, 1 Zr at 2.01 Å, 1 Na at 2.40 Å
O ×4 at 0.7453 0.8855 0.0800; neighbours 1 P at 1.54 Å, 1 Ta at 2.02 Å, 1 Na at 2.48 Å
O ×4 at 0.6841 0.1647 0.0790; neighbours 1 Si at 1.62 Å, 1 Ta at 1.95 Å, 1 Na at 2.43 Å
O ×4 at 0.5713 0.9404 0.0809; neighbours 1 P at 1.54 Å, 1 Ta at 2.02 Å, 1 Na at 2.51 Å
O ×4 at 0.2491 0.1004 0.9175; neighbours 1 Si at 1.60 Å, 1 Zr at 2.01 Å, 1 Na at 2.42 Å
O ×4 at 0.3300 0.8063 0.9205; neighbours 1 P at 1.51 Å, 1 Zr at 2.11 Å, 1 Na at 2.56 Å
O ×4 at 0.4346 0.0774 0.9201; neighbours 1 P at 1.51 Å, 1 Zr at 2.14 Å, 1 Na at 2.56 Å
O ×4 at 0.4080 0.8781 0.7474; neighbours 1 P at 1.53 Å, 1 Ta at 2.07 Å, 1 Na at 2.49 Å
O ×4 at 0.3499 0.1630 0.7460; neighbours 1 Si at 1.64 Å, 1 Ta at 1.91 Å, 1 Na at 2.45 Å
O ×4 at 0.2380 0.9319 0.7472; neighbours 1 P at 1.54 Å, 1 Ta at 2.03 Å, 1 Na at 2.49 Å
Volume 248.7 Å³ per formula unit, formation energy -2.984 eV/atom